Crystal structures of Mg14MoW (calculated, ±10 kJ/mol)

a) Pm, 335.5 Å³ per formula unit, relative energy 0.0 kJ/mol
   Mg: 8 to 12 Mg at 2.92–3.35 Å, 0 to 2 Mo at 2.87–3.28 Å, 0 to 2 W at 2.87–3.28 Å
   Mo: 2 W at 2.43–3.75 Å, 10 Mg at 2.87–3.28 Å
   W: 2 Mo at 2.43–3.75 Å, 10 Mg at 2.87–3.28 Å
b) P-6m2, 325.9 Å³ per formula unit, relative energy 91.9 kJ/mol
   Mg: 10 to 12 Mg at 2.89–3.29 Å, 0 to 2 Mo at 2.98–3.09 Å, 0 to 2 W at 2.97–3.09 Å
   Mo: 12 Mg at 2.98–3.09 Å
   W: 12 Mg at 2.97–3.09 Å

Crystal structures of MoW2Se6 (±6 kJ/mol)

1) P-6m2, 265.6 Å³ per formula unit, energy above the lowest 0.0 kJ/mol; a = 3.276 Å, c = 28.577 Å
   Mo: 6 Se at 2.52 Å
   W: 6 Se at 2.52 Å
   Se: 0 to 3 Mo at 2.52 Å, 0 to 3 W at 2.52 Å
2) P3m1, 265.9 Å³ per formula unit, energy above the lowest 0.7 kJ/mol; a = 3.276 Å, c = 28.617 Å
   Mo: 6 Se at 2.52 Å
   W: 6 Se at 2.52 Å
   Se: 0 to 3 W at 2.52 Å, 0 to 3 Mo at 2.52 Å

Relaxed crystal structures (±5 kJ/mol per atom)

### Mo2WSe2S4
Space group P3m1 (No. 156), 9 atoms in the conventional cell
Cell: a = 3.187 Å, c = 27.563 Å
Mo ×1 at 0.0000 0.0000 0.1223; neighbours 6 S at 2.41 Å
Mo ×1 at 0.0000 0.0000 0.5744; neighbours 6 Se at 2.50 Å
W ×1 at 0.3333 0.6667 0.3443; neighbours 6 S at 2.41 Å
Se ×1 at 0.3333 0.6667 0.5128; neighbours 3 Mo at 2.50 Å
Se ×1 at 0.3333 0.6667 0.6359; neighbours 3 Mo at 2.50 Å
S ×1 at 0.0000 0.0000 0.4008; neighbours 3 W at 2.41 Å
S ×1 at 0.3333 0.6667 0.0661; neighbours 3 Mo at 2.41 Å
S ×1 at 0.3333 0.6667 0.1786; neighbours 3 Mo at 2.41 Å
S ×1 at 0.0000 0.0000 0.2878; neighbours 3 W at 2.41 Å
Volume 242.5 Å³ per formula unit, formation energy -726 kJ/mol

### LiVHP3O10
Space group P1 (No. 1), 16 atoms in the conventional cell
Cell: a = 6.260 Å, b = 6.298 Å, c = 6.375 Å, α = 83.96 °, β = 73.86 °, γ = 74.33 °
Li ×1 at 0.2112 0.0710 0.1178; neighbours 3 O at 1.84–2.06 Å
V ×1 at 0.0194 0.3250 0.6608; neighbours 6 O at 1.95–2.04 Å
P ×1 at 0.1321 0.8011 0.5490; neighbours 4 O at 1.51–1.63 Å
P ×1 at 0.5195 0.4305 0.5636; neighbours 4 O at 1.49–1.59 Å
P ×1 at 0.9071 0.4332 0.1944; neighbours 4 O at 1.50–1.59 Å
H ×1 at 0.9840 0.7428 0.2193; neighbours 1 O at 1.01 Å
O ×1 at 0.9862 0.6439 0.6529; neighbours 1 P at 1.51 Å, 1 V at 1.96 Å
O ×1 at 0.9854 0.3072 0.9888; neighbours 1 P at 1.50 Å, 1 Li at 2.03 Å, 1 V at 2.04 Å
O ×1 at 0.6852 0.3862 0.7012; neighbours 1 P at 1.49 Å, 1 V at 1.97 Å
O ×1 at 0.3893 0.6810 0.5762; neighbours 2 P at 1.57–1.63 Å
O ×1 at 0.8758 0.6841 0.1642; neighbours 1 H at 1.01 Å, 1 P at 1.54 Å
O ×1 at 0.1522 0.8401 0.3072; neighbours 1 P at 1.51 Å, 1 Li at 1.84 Å
O ×1 at 0.6570 0.4013 0.3127; neighbours 2 P at 1.59 Å
O ×1 at 0.3565 0.2873 0.6143; neighbours 1 P at 1.49 Å, 1 V at 2.00 Å
O ×1 at 0.0685 0.0058 0.6784; neighbours 1 P at 1.51 Å, 1 V at 1.95 Å
O ×1 at 0.0706 0.3264 0.3324; neighbours 1 P at 1.51 Å, 1 V at 2.03 Å, 1 Li at 2.06 Å
Volume 232.4 Å³ per formula unit, formation energy -3680 kJ/mol

### Sr2PdH4
Space group Pnma (No. 62), 28 atoms in the conventional cell
Cell: a = 7.540 Å, b = 5.447 Å, c = 9.626 Å
Sr ×4 at 0.3497 0.7500 0.4070; neighbours 11 H at 2.69–3.13 Å
Sr ×4 at 0.5113 0.7500 0.8308; neighbours 9 H at 2.51–2.80 Å
H ×4 at 0.6782 0.7500 0.5928; neighbours 1 Pd at 1.80 Å, 5 Sr at 2.61–3.05 Å
H ×4 at 0.9932 0.7500 0.3985; neighbours 1 Pd at 1.77 Å, 5 Sr at 2.61–3.13 Å
H ×8 at 0.6732 0.0170 0.3414; neighbours 1 Pd at 1.75 Å, 5 Sr at 2.51–3.10 Å
Pd ×4 at 0.7598 0.7500 0.4173; neighbours 4 H at 1.75–1.80 Å
Volume 98.8 Å³ per formula unit, formation energy -400 kJ/mol

### Pb2SbS2I3
Space group Cmc2_1 (No. 36), 32 atoms in the conventional cell
Cell: a = 4.221 Å, b = 14.192 Å, c = 16.441 Å
Sb ×4 at 0.0000 0.3550 0.0152; neighbours 3 S at 2.42–2.62 Å, 2 I at 3.32 Å
Pb ×4 at 0.5000 0.1964 0.2465; neighbours 2 S at 2.95–2.98 Å, 6 I at 3.10–3.63 Å
Pb ×4 at 0.5000 0.1194 0.9738; neighbours 3 S at 2.78–2.81 Å, 5 I at 3.36–3.72 Å
S ×4 at 0.0000 0.2306 0.9145; neighbours 1 Sb at 2.42 Å, 3 Pb at 2.81–2.95 Å
S ×4 at 0.5000 0.2736 0.0778; neighbours 2 Sb at 2.62 Å, 2 Pb at 2.78–2.98 Å
I ×4 at 0.0000 0.3566 0.2485; neighbours 3 Pb at 3.10–3.72 Å
I ×4 at 0.0000 0.0610 0.1243; neighbours 4 Pb at 3.36–3.49 Å
I ×4 at 0.5000 0.4437 0.8793; neighbours 2 Sb at 3.32 Å, 4 Pb at 3.62 Å
Volume 246.2 Å³ per formula unit, formation energy -386 kJ/mol

Crystal structures of MoWS4 (±4 kJ/mol)

A) P-3m1, 142.1 Å³ per formula unit, relative energy 0.6 kJ/mol
   Mo: 6 S at 2.40 Å
   W: 6 S at 2.40 Å
   S: 0 to 3 W at 2.40 Å, 0 to 3 Mo at 2.40 Å
B) P-3m1, 141.8 Å³ per formula unit, relative energy 0.0 kJ/mol
   Mo: 6 S at 2.40 Å
   W: 6 S at 2.40 Å
   S: 0 to 3 Mo at 2.40 Å, 0 to 3 W at 2.40 Å
C) P3m1, 141.8 Å³ per formula unit, relative energy 0.3 kJ/mol
   Mo: 6 S at 2.40 Å
   W: 6 S at 2.40 Å
   S: 0 to 3 W at 2.40 Å, 0 to 3 Mo at 2.40 Å
D) P3m1, 169.7 Å³ per formula unit, relative energy 10.8 kJ/mol
   Mo: 6 S at 2.40 Å
   W: 6 S at 2.40 Å
   S: 0 to 3 W at 2.40 Å, 0 to 3 Mo at 2.40 Å